## Relaxed crystal structures (calculated, machine-learned potential, ±0.7 kcal/mol per atom)

KCrF6
Space group R-3 (No. 148), 24 atoms in the conventional cell
Cell: a = 7.232 Å, c = 7.063 Å
K ×3 at 0.6667 0.3333 0.3333
Cr ×3 at 0.0000 0.0000 0.5000
F ×18 at 0.2239 0.1533 0.3554
Volume 106.6 Å³ per formula unit, formation energy -449 kcal/mol
Same arrangement of atoms: BaSnF6, CsNbF6

---

K3CrF6
Space group Fm-3m (No. 225), 40 atoms in the conventional cell
Cell: a = 8.676 Å
K ×8 at 0.2500 0.2500 0.7500
K ×4 at 0.0000 0.0000 0.0000
Cr ×4 at 0.5000 0.0000 0.0000
F ×24 at 0.7186 0.0000 0.0000
Volume 163.3 Å³ per formula unit, formation energy -708 kcal/mol
Same arrangement of atoms: Rb3ErF6, Na3AlF6, Rb3PrCl6, Rb3AsI6